Crystal structures (calculated, from a machine-learned potential, ±1.2 kcal/mol per atom)

### PrPO4
Space group I4_1/amd (No. 141), 24 atoms in the conventional cell, origin choice 2
Cell: a = 7.103 Å, c = 6.208 Å
Pr ×4 at 0.0000 0.2500 0.3750; neighbours 8 O at 2.42–2.47 Å
P ×4 at 0.0000 0.7500 0.1250; neighbours 4 O at 1.54 Å
O ×16 at 0.0000 0.5793 0.2778; neighbours 1 P at 1.54 Å, 2 Pr at 2.42–2.47 Å
Volume 78.3 Å³ per formula unit, formation energy -463 kcal/mol
Same arrangement of atoms: NdAsO4, EuVO4, YPO4, BaWO4

---

### Ni4N3
Space group Pm-3m (No. 221), 7 atoms in the conventional cell
Cell: a = 3.943 Å
Ni ×3 at 0.5000 0.0000 0.5000; neighbours 4 N at 1.97 Å
Ni ×1 at 0.0000 0.0000 0.0000; neighbours 6 N at 1.97 Å
N ×3 at 0.0000 0.5000 0.0000; neighbours 6 Ni at 1.97 Å
Volume 61.3 Å³ per formula unit, formation energy 54 kcal/mol
Same arrangement of atoms: U4S3

---

### Tm2Se3
Space group I-42d (No. 122), 80 atoms in the conventional cell
Cell: a = 8.546 Å, c = 25.627 Å
Tm ×16 at 0.1369 0.2619 0.4617; neighbours 8 Se at 2.79–3.29 Å
Tm ×8 at 0.5000 0.0000 0.4147; neighbours 8 Se at 2.81–3.12 Å
Tm ×8 at 0.2500 0.6140 0.3750; neighbours 8 Se at 2.82–3.22 Å
Se ×16 at 0.8182 0.0619 0.4349; neighbours 6 Tm at 2.81–3.29 Å
Se ×16 at 0.4318 0.3160 0.3936; neighbours 5 Tm at 2.80–3.10 Å
Se ×16 at 0.3212 0.5790 0.2676; neighbours 5 Tm at 2.79–3.12 Å
Volume 117.0 Å³ per formula unit, formation energy -239 kcal/mol
Same arrangement of atoms: Nd2S3, Tb2S3, La2Se3, Ce2Se3